## Crystal structures (calculated, machine-learned potential, ±0.03 eV/atom)

### K2YTiP3O12
Space group P2_13 (No. 198), 76 atoms in the conventional cell
Cell: a = 10.103 Å
K ×4 at 0.4244 0.0756 0.9244; neighbours 9 O at 2.75–3.09 Å
K ×4 at 0.2018 0.2982 0.7018; neighbours 12 O at 2.93–3.50 Å
Y ×4 at 0.5781 0.4219 0.9219; neighbours 6 O at 2.22 Å
Ti ×4 at 0.3565 0.3565 0.3565; neighbours 6 O at 1.94 Å
P ×12 at 0.5508 0.2492 0.6132; neighbours 4 O at 1.51–1.55 Å
O ×12 at 0.5235 0.3510 0.7202; neighbours 1 P at 1.52 Å, 1 Y at 2.23 Å, 2 K at 2.75–3.30 Å
O ×12 at 0.4878 0.2972 0.4828; neighbours 1 P at 1.54 Å, 1 Ti at 1.94 Å, 2 K at 3.01–3.09 Å
O ×12 at 0.7012 0.2409 0.5852; neighbours 1 P at 1.55 Å, 1 Ti at 1.94 Å, 1 K at 2.93 Å
O ×12 at 0.4921 0.1165 0.6511; neighbours 1 P at 1.51 Å, 1 Y at 2.22 Å, 2 K at 2.87–3.50 Å
Volume 257.8 Å³ per formula unit, formation energy -2.976 eV/atom
Same arrangement of atoms: K2ErTiP3O12

### NaCu3V4O12
Space group Im-3 (No. 204), 40 atoms in the conventional cell
Cell: a = 7.209 Å
Na ×2 at 0.5000 0.5000 0.5000; neighbours 12 O at 2.56 Å
V ×8 at 0.7500 0.2500 0.7500; neighbours 6 O at 1.90 Å
Cu ×6 at 0.0000 0.5000 0.0000; neighbours 4 O at 1.94 Å
O ×24 at 0.1963 0.5000 0.3150; neighbours 2 V at 1.90 Å, 1 Cu at 1.94 Å, 1 Na at 2.56 Å
Volume 187.3 Å³ per formula unit, formation energy -1.965 eV/atom
Same arrangement of atoms: Cu3CeMn4O12, Cu3PrMn4O12, CdCu3Ti4O12, CaMn3V4O12

### PrOF
Space group R-3m (No. 166), 18 atoms in the conventional cell
Cell: a = 3.954 Å, c = 19.693 Å
Pr ×6 at 0.6667 0.3333 0.5753; neighbours 4 O at 2.36 Å, 4 F at 2.52 Å
O ×6 at 0.6667 0.3333 0.4554; neighbours 4 Pr at 2.36 Å
F ×6 at 0.0000 0.0000 0.3702; neighbours 4 Pr at 2.52 Å
Volume 44.4 Å³ per formula unit, formation energy -4.124 eV/atom
Same arrangement of atoms: EuOF, CeOF, ErOF, DyOF

### Na3VS2O8F2
Space group Pbcn (No. 60), 64 atoms in the conventional cell
Cell: a = 8.820 Å, b = 13.817 Å, c = 6.585 Å
Na ×8 at 0.6698 0.9029 0.5174; neighbours 1 F at 2.34 Å, 7 O at 2.37–3.04 Å
Na ×4 at 0.0000 0.0469 0.7500; neighbours 2 O at 2.27 Å, 4 F at 2.33–2.39 Å
V ×4 at 0.0000 0.8020 0.7500; neighbours 2 F at 1.90 Å, 4 O at 1.99–2.04 Å
S ×8 at 0.6929 0.8579 0.9994; neighbours 4 O at 1.45–1.50 Å
O ×8 at 0.4475 0.8014 0.4487; neighbours 1 S at 1.50 Å, 1 V at 1.99 Å, 1 Na at 2.45 Å
O ×8 at 0.7676 0.8896 0.1834; neighbours 1 S at 1.45 Å, 2 Na at 2.27–2.37 Å
O ×8 at 0.6447 0.9388 0.8733; neighbours 1 S at 1.46 Å, 3 Na at 2.39–2.91 Å
O ×8 at 0.7096 0.7086 0.3803; neighbours 1 S at 1.48 Å, 1 V at 2.04 Å, 2 Na at 2.85–3.04 Å
F ×8 at 0.9314 0.9023 0.5744; neighbours 1 V at 1.90 Å, 3 Na at 2.33–2.39 Å
Volume 200.6 Å³ per formula unit, formation energy -2.253 eV/atom